# Relaxed crystal structures (calculated, machine-learned potential, ±0.03 eV per atom)

BaSrCeHfO6
Space group P-1 (No. 2), 20 atoms in the conventional cell
Cell: a = 5.980 Å, b = 5.992 Å, c = 8.456 Å, α = 89.81 °, β = 89.85 °, γ = 89.72 °
Ba ×2; neighbours 12 O at 2.68–3.58 Å
Sr ×2; neighbours 8 O at 2.55–3.08 Å
Ce ×1; neighbours 6 O at 2.22–2.24 Å
Ce ×1; neighbours 6 O at 2.22–2.24 Å
Hf ×1; neighbours 6 O at 2.08 Å
Hf ×1; neighbours 6 O at 2.08–2.10 Å
O ×2; neighbours 1 Hf at 2.10 Å, 1 Ce at 2.24 Å, 2 Sr at 2.58–3.08 Å, 2 Ba at 2.87–3.55 Å
O ×2; neighbours 1 Hf at 2.08 Å, 1 Ce at 2.22 Å, 2 Ba at 2.69–2.94 Å, 1 Sr at 2.94 Å
O ×2; neighbours 1 Hf at 2.08 Å, 1 Ce at 2.22 Å, 2 Ba at 2.69–2.95 Å, 1 Sr at 2.94 Å
O ×2; neighbours 1 Hf at 2.10 Å, 1 Ce at 2.24 Å, 2 Sr at 2.57–3.02 Å, 2 Ba at 2.90–3.58 Å
O ×2; neighbours 1 Hf at 2.10 Å, 1 Ce at 2.24 Å, 1 Sr at 2.55 Å, 2 Ba at 2.97–3.11 Å
O ×2; neighbours 1 Hf at 2.09 Å, 1 Ce at 2.23 Å, 1 Sr at 2.62 Å, 2 Ba at 2.68–3.34 Å
Volume 151.5 Å³ per formula unit, formation energy -35.96 eV per formula unit

BaSrCeHfO6
Space group F-43m (No. 216), 40 atoms in the conventional cell
Cell: a = 8.538 Å
Ba ×4; neighbours 12 O at 3.02 Å
Sr ×4; neighbours 12 O at 3.02 Å
Ce ×4; neighbours 6 O at 2.20 Å
Hf ×4; neighbours 6 O at 2.07 Å
O ×24; neighbours 1 Hf at 2.07 Å, 1 Ce at 2.20 Å, 2 Sr at 3.02 Å, 2 Ba at 3.02 Å
Volume 155.6 Å³ per formula unit, formation energy -35.46 eV per formula unit
Same arrangement of atoms: KCaDyWO6, NaCaTbWO6, NaEuZrWO6, KBaPrWO6

BaCeI4
Space group C2/c (No. 15), 24 atoms in the conventional cell
Cell: a = 10.238 Å, b = 14.902 Å, c = 7.337 Å, β = 122.36 °
Ba ×4; neighbours 8 I at 3.46–3.57 Å
Ce ×4; neighbours 8 I at 3.28–3.34 Å
I ×8; neighbours 2 Ce at 3.28 Å, 2 Ba at 3.46–3.57 Å
I ×8; neighbours 2 Ce at 3.33 Å, 2 Ba at 3.50–3.53 Å
Volume 236.4 Å³ per formula unit, formation energy -10.99 eV per formula unit

Ba4Ce2In2O11
Space group Pm (No. 6), 19 atoms in the conventional cell
Cell: a = 6.032 Å, b = 8.712 Å, c = 6.049 Å, β = 90.57 °
Ba ×1; neighbours 12 O at 2.71–3.46 Å
Ba ×1; neighbours 12 O at 2.65–3.51 Å
Ba ×1; neighbours 10 O at 2.65–3.42 Å
Ba ×1; neighbours 10 O at 2.69–3.34 Å
Ce ×2; neighbours 6 O at 2.19–2.25 Å
In ×2; neighbours 5 O at 2.06–2.13 Å
O ×2; neighbours 1 In at 2.13 Å, 1 Ce at 2.22 Å, 4 Ba at 2.78–3.34 Å
O ×2; neighbours 1 In at 2.12 Å, 1 Ce at 2.22 Å, 4 Ba at 2.94–3.08 Å
O ×2; neighbours 1 In at 2.12 Å, 1 Ce at 2.24 Å, 4 Ba at 2.67–3.51 Å
O ×2; neighbours 1 In at 2.11 Å, 1 Ce at 2.23 Å, 4 Ba at 2.77–3.40 Å
O ×1; neighbours 2 In at 2.06 Å, 4 Ba at 2.65–3.42 Å
O ×1; neighbours 2 Ce at 2.25 Å, 4 Ba at 2.71–3.34 Å
O ×1; neighbours 2 Ce at 2.19 Å, 4 Ba at 2.65–3.42 Å
Volume 317.9 Å³ per formula unit, formation energy -56.44 eV per formula unit

KBaCeMnO6
Space group F-43m (No. 216), 40 atoms in the conventional cell
Cell: a = 8.190 Å
K ×4; neighbours 12 O at 2.90 Å
Ba ×4; neighbours 12 O at 2.90 Å
Ce ×4; neighbours 6 O at 2.20 Å
Mn ×4; neighbours 6 O at 1.89 Å
O ×24; neighbours 1 Mn at 1.89 Å, 1 Ce at 2.20 Å, 2 Ba at 2.90 Å, 2 K at 2.90 Å
Volume 137.3 Å³ per formula unit, formation energy -25.31 eV per formula unit
Same arrangement of atoms: NaLaInNbO6, BaCaEuNbO6, CaEuInSbO6, NaCaSnNbO6

LiBaCeSbO6
Space group Pnnn (No. 48), 40 atoms in the conventional cell
Cell: a = 8.228 Å, b = 8.230 Å, c = 8.285 Å
Ba ×2; neighbours 12 O at 2.80–3.04 Å
Ba ×2; neighbours 12 O at 2.63–3.36 Å
Li ×2
Li ×2; neighbours 4 O at 2.46 Å
Ce ×4; neighbours 6 O at 2.19–2.25 Å
Sb ×4; neighbours 6 O at 1.97–2.00 Å
O ×8; neighbours 1 Sb at 2.00 Å, 1 Ce at 2.25 Å, 1 Li at 2.46 Å, 2 Ba at 2.85–3.04 Å
O ×8; neighbours 1 Sb at 1.97 Å, 1 Ce at 2.19 Å, 2 Ba at 2.63–2.86 Å
O ×8; neighbours 1 Sb at 1.99 Å, 1 Ce at 2.23 Å, 2 Ba at 2.80–3.36 Å
Volume 140.2 Å³ per formula unit, formation energy -26.66 eV per formula unit